Crystal structures (calculated, ±0.03 eV/atom)

KCa4B3O9
Space group Ama2 (No. 40), 68 atoms in the conventional cell
Cell: a = 10.574 Å, b = 11.437 Å, c = 6.493 Å
K ×4 at 0.2500 0.0818 0.8129; neighbours 12 O at 2.72–3.45 Å
Ca ×4 at 0.5000 0.5000 0.7802; neighbours 9 O at 2.35–2.78 Å
Ca ×8 at 0.9715 0.2138 0.9224; neighbours 8 O at 2.36–2.48 Å
Ca ×4 at 0.7500 0.1528 0.5539; neighbours 8 O at 2.37–2.52 Å
B ×4 at 0.2500 0.3272 0.6304; neighbours 3 O at 1.37–1.39 Å
B ×4 at 0.2500 0.1214 0.2561; neighbours 3 O at 1.36–1.40 Å
B ×4 at 0.5000 0.5000 0.2081; neighbours 3 O at 1.36–1.38 Å
O ×8 at 0.8626 0.3342 0.6751; neighbours 1 B at 1.40 Å, 4 Ca at 2.41–2.52 Å, 1 K at 2.81 Å
O ×4 at 0.7500 0.4652 0.8994; neighbours 1 B at 1.36 Å, 3 Ca at 2.37–2.78 Å, 1 K at 2.74 Å
O ×8 at 0.0261 0.3979 0.1026; neighbours 1 B at 1.38 Å, 4 Ca at 2.41–2.48 Å, 2 K at 3.23–3.45 Å
O ×4 at 0.5000 0.0000 0.9183; neighbours 1 B at 1.36 Å, 3 Ca at 2.35–2.46 Å, 2 K at 2.89 Å
O ×8 at 0.8623 0.1908 0.2362; neighbours 1 B at 1.39 Å, 4 Ca at 2.36–2.64 Å, 1 K at 2.90 Å
O ×4 at 0.7500 0.1475 0.9250; neighbours 1 B at 1.37 Å, 3 Ca at 2.41–2.46 Å, 1 K at 2.72 Å
Volume 196.3 Å³ per formula unit, formation energy -3.131 eV/atom

Ca10Fe15Bi2V5O48
Space group P-1 (No. 2), 80 atoms in the conventional cell
Cell: a = 10.693 Å, b = 10.698 Å, c = 10.705 Å, α = 109.25 °, β = 109.52 °, γ = 109.57 °
Ca ×2 at 0.3746 0.7510 0.1267; neighbours 8 O at 2.37–2.55 Å
Ca ×2 at 0.8738 0.6254 0.2513; neighbours 8 O at 2.37–2.58 Å
Ca ×2 at 0.2504 0.3747 0.1245; neighbours 8 O at 2.39–2.53 Å
Ca ×2 at 0.8740 0.7480 0.6227; neighbours 8 O at 2.35–2.56 Å
Ca ×2 at 0.3756 0.1250 0.2512; neighbours 8 O at 2.35–2.55 Å
V ×1 at 0.0000 0.5000 0.0000; neighbours 6 O at 1.89 Å
V ×1 at 0.5000 0.5000 0.0000; neighbours 6 O at 1.88–1.90 Å
V ×1 at 0.5000 0.0000 0.0000; neighbours 6 O at 1.88 Å
V ×1 at 0.0000 0.0000 0.0000; neighbours 6 O at 1.88–1.90 Å
V ×1 at 0.5000 0.5000 0.5000; neighbours 6 O at 1.88–1.90 Å
Fe ×2 at 0.7490 0.8745 0.1221; neighbours 4 O at 1.83–1.87 Å
Fe ×2 at 0.8751 0.2484 0.1254; neighbours 4 O at 1.81–1.87 Å
Fe ×2 at 0.6273 0.7479 0.3728; neighbours 4 O at 1.81–1.89 Å
Fe ×2 at 0.1268 0.8725 0.2474; neighbours 4 O at 1.82–1.88 Å
Fe ×2 at 0.6256 0.3765 0.2505; neighbours 4 O at 1.80–1.88 Å
Fe ×1 at 0.0000 0.5000 0.5000; neighbours 6 O at 1.99–2.01 Å
Fe ×2 at 0.2493 0.6216 0.3726; neighbours 4 O at 1.84–1.87 Å
Fe ×1 at 0.5000 0.0000 0.5000; neighbours 6 O at 2.00–2.02 Å
Fe ×1 at 0.0000 0.0000 0.5000; neighbours 6 O at 1.98–2.03 Å
Bi ×2 at 0.7563 0.1248 0.3885; neighbours 8 O at 2.30–2.69 Å
O ×2 at 0.9800 0.6704 0.0928; neighbours 1 Fe at 1.87 Å, 1 V at 1.89 Å, 2 Ca at 2.42–2.52 Å
O ×2 at 0.3274 0.9056 0.0165; neighbours 1 Fe at 1.86 Å, 1 V at 1.88 Å, 2 Ca at 2.41–2.55 Å
O ×2 at 0.5918 0.9187 0.1095; neighbours 1 Fe at 1.87 Å, 1 V at 1.89 Å, 1 Ca at 2.52 Å, 1 Bi at 2.53 Å
O ×2 at 0.6909 0.6731 0.0776; neighbours 1 Fe at 1.87 Å, 1 V at 1.90 Å, 2 Ca at 2.39–2.53 Å
O ×2 at 0.8881 0.4038 0.0771; neighbours 1 Fe at 1.87 Å, 1 V at 1.89 Å, 2 Ca at 2.41–2.58 Å
O ×2 at 0.6107 0.4205 0.0920; neighbours 1 Fe at 1.88 Å, 1 V at 1.88 Å, 2 Ca at 2.41–2.55 Å
O ×2 at 0.4806 0.5913 0.1709; neighbours 1 Fe at 1.88 Å, 1 V at 1.89 Å, 2 Ca at 2.43–2.51 Å
O ×2 at 0.8228 0.7982 0.4180; neighbours 2 Fe at 1.81–1.98 Å, 2 Ca at 2.36–2.46 Å
O ×2 at 0.5855 0.9036 0.3798; neighbours 2 Fe at 1.85–2.02 Å, 1 Ca at 2.37 Å, 1 Bi at 2.41 Å
O ×2 at 0.3219 0.9173 0.2957; neighbours 2 Fe at 1.82–2.00 Å, 2 Ca at 2.35–2.45 Å
O ×2 at 0.9204 0.3002 0.3206; neighbours 2 Fe at 1.81–1.99 Å, 1 Ca at 2.35 Å, 1 Bi at 2.58 Å
O ×2 at 0.1934 0.1142 0.0215; neighbours 1 Fe at 1.86 Å, 1 V at 1.90 Å, 2 Ca at 2.40–2.51 Å
O ×2 at 0.1912 0.5767 0.1710; neighbours 1 Fe at 1.87 Å, 1 V at 1.89 Å, 2 Ca at 2.39–2.51 Å
O ×2 at 0.5749 0.1720 0.1871; neighbours 1 Fe at 1.88 Å, 1 V at 1.88 Å, 1 Ca at 2.40 Å, 1 Bi at 2.69 Å
O ×2 at 0.8191 0.5193 0.4020; neighbours 2 Fe at 1.80–1.99 Å, 2 Ca at 2.37–2.49 Å
O ×2 at 0.4822 0.3874 0.3100; neighbours 1 Fe at 1.87 Å, 1 V at 1.90 Å, 2 Ca at 2.41–2.53 Å
O ×2 at 0.9020 0.0191 0.3184; neighbours 2 Fe at 1.83–1.99 Å, 1 Bi at 2.38 Å, 1 Ca at 2.51 Å
O ×2 at 0.0177 0.1892 0.1095; neighbours 1 Fe at 1.87 Å, 1 V at 1.88 Å, 2 Ca at 2.45–2.52 Å
O ×2 at 0.6091 0.6885 0.5161; neighbours 1 V at 1.88 Å, 1 Fe at 1.89 Å, 2 Ca at 2.43–2.54 Å
O ×2 at 0.0881 0.8802 0.4060; neighbours 2 Fe at 1.86–2.03 Å, 1 Bi at 2.30 Å, 1 Ca at 2.39 Å
O ×2 at 0.4024 0.8189 0.5210; neighbours 2 Fe at 1.84–2.00 Å, 1 Bi at 2.36 Å, 1 Ca at 2.48 Å
O ×2 at 0.3077 0.4779 0.3840; neighbours 1 Fe at 1.87 Å, 1 V at 1.90 Å, 2 Ca at 2.39–2.50 Å
O ×2 at 0.9036 0.3786 0.5840; neighbours 2 Fe at 1.84–2.01 Å, 1 Bi at 2.33 Å, 1 Ca at 2.47 Å
O ×2 at 0.1096 0.0168 0.1893; neighbours 1 V at 1.88 Å, 1 Fe at 1.88 Å, 2 Ca at 2.43–2.56 Å
Volume 943.6 Å³ per formula unit, formation energy -2.256 eV/atom

Cs4Mg3F10
Space group Cmce (No. 64), 68 atoms in the conventional cell
Cell: a = 6.079 Å, b = 14.431 Å, c = 13.531 Å
Cs ×8 at 0.5000 0.2454 0.1075; neighbours 11 F at 3.02–3.47 Å
Cs ×8 at 0.0000 0.0509 0.1389; neighbours 10 F at 2.90–3.15 Å
Mg ×8 at 0.0000 0.3833 0.1573; neighbours 6 F at 1.90–2.07 Å
Mg ×4 at 0.5000 0.0000 0.0000; neighbours 6 F at 1.97 Å
F ×16 at 0.7107 0.0965 0.9600; neighbours 2 Mg at 1.97–2.06 Å, 4 Cs at 3.02–3.20 Å
F ×8 at 0.5000 0.0262 0.1429; neighbours 2 Mg at 1.97–2.07 Å, 4 Cs at 2.97–3.20 Å
F ×8 at 0.0000 0.2516 0.1489; neighbours 1 Mg at 1.90 Å, 5 Cs at 2.90–3.47 Å
F ×8 at 0.7500 0.3905 0.2500; neighbours 2 Mg at 1.97 Å, 4 Cs at 3.15–3.23 Å
Volume 296.8 Å³ per formula unit, formation energy -3.486 eV/atom

* * *

Crystal structures (±6 kJ/mol per atom)

NpN2
Space group P4_2/mnm (No. 136), 6 atoms in the conventional cell
Cell: a = 4.941 Å, c = 3.418 Å
Np ×2 at 0.0000 0.0000 0.0000; neighbours 6 N at 2.12–2.24 Å
N ×4 at 0.3209 0.3209 0.0000; neighbours 3 Np at 2.12–2.24 Å
Volume 41.7 Å³ per formula unit, formation energy -228 kJ/mol
Same arrangement of atoms: VF2, CoF2, HfO2, MnF2

---

Li4Co5NbO12
Space group C2/m (No. 12), 44 atoms in the conventional cell
Cell: a = 4.896 Å, b = 8.476 Å, c = 9.788 Å, β = 99.47 °
Li ×8 at 0.9055 0.3336 0.7205; neighbours 6 O at 1.96–2.30 Å
Nb ×2 at 0.5000 0.5000 0.0000; neighbours 6 O at 1.99 Å, 6 Co at 2.83 Å
Co ×4 at 0.0000 0.1647 0.5000; neighbours 6 O at 1.90–1.93 Å
Co ×4 at 0.0000 0.6667 0.0000; neighbours 6 O at 1.92 Å, 3 Nb at 2.83 Å
Co ×2 at 0.0000 0.5000 0.5000; neighbours 6 O at 1.90–1.93 Å
O ×8 at 0.8628 0.1730 0.1089; neighbours 2 Co at 1.92 Å, 1 Nb at 1.99 Å, 2 Li at 2.29 Å
O ×8 at 0.8022 0.3304 0.3965; neighbours 3 Co at 1.90–1.93 Å, 2 Li at 1.97 Å
O ×4 at 0.7072 0.5000 0.6051; neighbours 3 Co at 1.90–1.92 Å, 2 Li at 1.96 Å
O ×4 at 0.8816 0.5000 0.1088; neighbours 2 Co at 1.92 Å, 1 Nb at 1.99 Å, 2 Li at 2.30 Å
Volume 200.3 Å³ per formula unit, formation energy -3808 kJ/mol

---

Li3V2P3O12
Space group P2_1/c (No. 14), 80 atoms in the conventional cell
Cell: a = 8.380 Å, b = 8.606 Å, c = 14.420 Å, β = 124.65 °
Li ×4 at 0.8932 0.9099 0.8116; neighbours 4 O at 1.91–2.02 Å
Li ×4 at 0.2197 0.4839 0.1543; neighbours 4 O at 1.94–1.98 Å
Li ×4 at 0.5037 0.2168 0.3227; neighbours 4 O at 1.96–2.06 Å
V ×4 at 0.8494 0.9764 0.6056; neighbours 6 O at 1.95–2.10 Å
V ×4 at 0.3648 0.0333 0.1089; neighbours 6 O at 1.89–2.08 Å
P ×4 at 0.0499 0.7504 0.0106; neighbours 4 O at 1.51–1.54 Å
P ×4 at 0.7646 0.6191 0.6508; neighbours 4 O at 1.51–1.55 Å
P ×4 at 0.4664 0.8891 0.3517; neighbours 4 O at 1.51–1.56 Å
O ×4 at 0.1062 0.1275 0.0521; neighbours 1 P at 1.51 Å, 1 Li at 1.99 Å, 1 V at 2.00 Å
O ×4 at 0.6545 0.1111 0.6008; neighbours 1 P at 1.51 Å, 1 V at 1.97 Å
O ×4 at 0.9547 0.3388 0.8993; neighbours 1 P at 1.53 Å, 1 Li at 1.94 Å, 1 V at 2.06 Å
O ×4 at 0.3705 0.4184 0.3105; neighbours 1 P at 1.55 Å, 2 Li at 1.94–2.02 Å, 1 V at 2.08 Å
O ×4 at 0.0158 0.6415 0.9159; neighbours 1 P at 1.54 Å, 1 V at 1.95 Å, 1 Li at 1.95 Å
O ×4 at 0.7946 0.7968 0.6683; neighbours 1 P at 1.55 Å, 1 V at 1.97 Å, 1 Li at 1.99 Å
O ×4 at 0.6624 0.5815 0.5272; neighbours 1 P at 1.51 Å, 1 V at 1.89 Å
O ×4 at 0.3755 0.0059 0.2518; neighbours 1 P at 1.56 Å, 2 Li at 2.02–2.06 Å, 1 V at 2.02 Å
O ×4 at 0.4842 0.7293 0.3116; neighbours 1 P at 1.53 Å, 1 Li at 2.00 Å, 1 V at 2.03 Å
O ×4 at 0.2531 0.8224 0.0668; neighbours 1 P at 1.54 Å, 1 Li at 1.96 Å, 1 V at 1.97 Å
O ×4 at 0.9535 0.5284 0.7223; neighbours 1 P at 1.52 Å, 1 Li at 1.91 Å, 1 V at 2.10 Å
O ×4 at 0.6729 0.9529 0.4362; neighbours 1 P at 1.54 Å, 1 Li at 1.98 Å, 1 V at 2.02 Å
Volume 213.9 Å³ per formula unit, formation energy -5099 kJ/mol

---

MgZnBi2TiO6
Space group P1 (No. 1), 11 atoms in the conventional cell
Cell: a = 5.309 Å, b = 5.342 Å, c = 6.113 Å, α = 84.58 °, β = 89.76 °, γ = 89.20 °
Mg ×1 at 0.5013 0.0182 0.2622; neighbours 4 O at 1.98 Å
Ti ×1 at 0.5035 0.4941 0.4615; neighbours 5 O at 1.75–1.98 Å
Zn ×1 at 0.0074 0.9960 0.4902; neighbours 5 O at 1.92–2.17 Å
Bi ×1 at 0.5337 0.9978 0.8010; neighbours 2 O at 2.13–2.43 Å
Bi ×1 at 0.0023 0.5385 0.1453; neighbours 4 O at 2.17–2.21 Å
O ×1 at 0.7511 0.7453 0.3458; neighbours 1 Ti at 1.97 Å, 1 Mg at 1.99 Å, 1 Bi at 2.17 Å, 1 Zn at 2.17 Å
O ×1 at 0.2526 0.7495 0.3461; neighbours 1 Ti at 1.98 Å, 1 Mg at 1.99 Å, 1 Zn at 2.09 Å, 1 Bi at 2.20 Å
O ×1 at 0.9341 0.9621 0.7990; neighbours 1 Zn at 1.92 Å, 1 Bi at 2.13 Å
O ×1 at 0.5132 0.4535 0.7483; neighbours 1 Ti at 1.75 Å, 1 Bi at 2.43 Å
O ×1 at 0.2514 0.2731 0.3451; neighbours 1 Ti at 1.98 Å, 1 Mg at 1.99 Å, 1 Zn at 2.11 Å, 1 Bi at 2.21 Å
O ×1 at 0.7494 0.2718 0.3335; neighbours 1 Ti at 1.96 Å, 1 Mg at 1.98 Å, 1 Zn at 2.16 Å, 1 Bi at 2.21 Å
Volume 172.6 Å³ per formula unit, formation energy -2007 kJ/mol

---

ZrCo4Al
Space group F-43m (No. 216), 24 atoms in the conventional cell
Cell: a = 6.773 Å
Zr ×4 at 0.0000 0.0000 0.5000; neighbours 12 Co at 2.81 Å, 4 Al at 2.93 Å
Al ×4 at 0.7500 0.2500 0.2500; neighbours 12 Co at 2.81 Å, 4 Zr at 2.93 Å
Co ×16 at 0.8758 0.8758 0.1242; neighbours 6 Co at 2.38–2.41 Å, 3 Al at 2.81 Å, 3 Zr at 2.81 Å
Volume 77.7 Å³ per formula unit, formation energy -188 kJ/mol
Same arrangement of atoms: ScNi4Sn, PrYFe4, TbPrFe4, GdYCo4

---

KTlF4
Space group P3_1 (No. 144), 36 atoms in the conventional cell
Cell: a = 7.976 Å, c = 10.092 Å
K ×3 at 0.1480 0.6477 0.0199; neighbours 8 F at 2.53–2.86 Å
K ×3 at 0.9871 0.8212 0.7103; neighbours 9 F at 2.57–3.31 Å
Tl ×3 at 0.6591 0.6914 0.0298; neighbours 7 F at 2.07–2.34 Å
Tl ×3 at 0.8462 0.5069 0.3601; neighbours 7 F at 2.15–2.27 Å
F ×3 at 0.7838 0.3872 0.6926; neighbours 2 Tl at 2.15–2.19 Å, 1 K at 3.00 Å
F ×3 at 0.4873 0.1315 0.8421; neighbours 2 Tl at 2.22–2.27 Å, 2 K at 2.77–3.31 Å
F ×3 at 0.3764 0.5345 0.0988; neighbours 1 Tl at 2.08 Å, 3 K at 2.53–2.61 Å
F ×3 at 0.8640 0.0557 0.6364; neighbours 1 Tl at 2.07 Å, 3 K at 2.57–2.64 Å
F ×3 at 0.7323 0.6543 0.2434; neighbours 2 Tl at 2.16–2.29 Å, 2 K at 2.86–2.89 Å
F ×3 at 0.1398 0.6807 0.2712; neighbours 2 Tl at 2.20–2.23 Å, 2 K at 2.55–2.84 Å
F ×3 at 0.9936 0.3893 0.4725; neighbours 2 Tl at 2.16–2.34 Å, 2 K at 2.78–2.81 Å
F ×3 at 0.0140 0.7947 0.4586; neighbours 2 Tl at 2.23–2.26 Å, 2 K at 2.57–2.88 Å
Volume 92.7 Å³ per formula unit, formation energy -1359 kJ/mol